## Bond lengths by coordination number (computed, machine-learned potential)

| bond | neighbours | average length, median (Å) | average length, middle 80% (Å) | crystals | example |
| --- | --- | --- | --- | --- | --- |
| Ge–S | 3 | 2.43 | 2.35–2.65 | 9 | GeS |
| Ge–S | 4 | 2.21 | 2.19–2.24 | 216 | Mn2GeS4 |
| Ge–S | 6 | 2.44 | 2.42–2.62 | 8 | Er9Ge4S21 |